## Isostructural LTe, L = La, Ce, Eu and Tm, Pm-3m (No. 221) (computed, machine-learned potential, ±0.03 eV/atom)

compound,a (Å),L–Te distance (Å),energy of formation (eV/atom)
LaTe,3.893,3.37,-1.696
CeTe,3.846,3.33,-1.616
EuTe,3.981,3.45,-1.775
TmTe,3.725,3.23,-1.300

## Isostructural Th3T, T = Zn, Cd and Hg, I4/mmm (No. 139) (±1.5 kcal/mol per atom)

compound: Th3Zn, Th3Cd, Th3Hg
a (Å): 4.790, 4.872, 4.825
c (Å): 9.851, 9.992, 10.006
volume per formula unit (Å³): 113.0, 118.6, 116.5
T–Th distance (Å): 3.39, 3.45, 3.41
formation energy (kcal/mol): 1, -3, -12

## Isostructural BaTm2A4, A = O, S and Se, Pnma (No. 62) (±0.03 eV per atom)

| compound | a (Å) | b (Å) | c (Å) | volume per formula unit (Å³) | A–Tm distance (Å) | energy of formation (eV per formula unit) |
| --- | --- | --- | --- | --- | --- | --- |
| BaTm2O4 | 10.308 | 3.402 | 11.980 | 105.0 | 2.21 | -25.76 |
| BaTm2S4 | 12.092 | 3.992 | 14.321 | 172.8 | 2.67 | -17.38 |
| BaTm2Se4 | 12.593 | 4.146 | 14.921 | 194.8 | 2.79 | -16.04 |

## Isostructural JVO3, J = Nd, Sm, Eu and Tb, Pm-3m (No. 221)

{"compound": "NdVO3", "a (Å)": "3.844", "volume per formula unit (Å³)": "56.8", "J–O distance (Å)": "2.72", "formation energy (eV per formula unit)": "-15.63"}
{"compound": "SmVO3", "a (Å)": "3.823", "volume per formula unit (Å³)": "55.9", "J–O distance (Å)": "2.70", "formation energy (eV per formula unit)": "-15.49"}
{"compound": "EuVO3", "a (Å)": "3.821", "volume per formula unit (Å³)": "55.8", "J–O distance (Å)": "2.70", "formation energy (eV per formula unit)": "-15.09"}
{"compound": "TbVO3", "a (Å)": "3.811", "volume per formula unit (Å³)": "55.4", "J–O distance (Å)": "2.69", "formation energy (eV per formula unit)": "-15.10"}